Crystal structure (calculated, ±3 kJ/mol per atom)

Rb2O3
Space group I-42d (No. 122), 40 atoms in the conventional cell
Cell: a = 9.196 Å, c = 9.163 Å
Rb ×16 at 0.0556 0.2871 0.9376; neighbours 9 O at 2.70–3.31 Å
O ×8 at 0.3222 0.2500 0.1250; neighbours 1 O at 1.34 Å, 6 Rb at 2.89–3.10 Å
O ×8 at 0.5000 0.5000 0.4163; neighbours 1 O at 1.53 Å, 6 Rb at 2.70–3.00 Å
O ×8 at 0.4675 0.2500 0.1250; neighbours 1 O at 1.34 Å, 6 Rb at 2.89–3.31 Å
Volume 96.9 Å³ per formula unit, formation energy -504 kJ/mol